Relaxed crystal structures (computed, ±6 kJ/mol per atom)

### Ho2O3
Space group Pn-3m (No. 224), 10 atoms in the conventional cell, origin choice 2
Cell: a = 5.279 Å
Ho ×4 at 0.0000 0.0000 0.5000
O ×6 at 0.2500 0.2500 0.7500
Volume 73.6 Å³ per formula unit, formation energy -1664 kJ/mol

### CaBePO5
Space group P2_1/c (No. 14), 32 atoms in the conventional cell
Cell: a = 4.814 Å, b = 7.695 Å, c = 9.683 Å, β = 90.13 °
Ca ×4 at 0.4991 0.1158 0.6670
Be ×4 at 0.0479 0.4152 0.6615
P ×4 at 0.9731 0.2700 0.9180
O ×4 at 0.7490 0.3988 0.9572
O ×4 at 0.1512 0.2838 0.5427
O ×4 at 0.1734 0.3438 0.8075
O ×4 at 0.8319 0.1077 0.8560
O ×4 at 0.7114 0.4076 0.6804
Volume 89.7 Å³ per formula unit, formation energy -2165 kJ/mol

### NpPd2Al3
Space group P6/mmm (No. 191), 6 atoms in the conventional cell
Cell: a = 5.384 Å, c = 4.170 Å
Np ×1 at 0.0000 0.0000 0.0000
Al ×3 at 0.0000 0.5000 0.5000
Pd ×2 at 0.6667 0.3333 0.0000
Volume 104.7 Å³ per formula unit, formation energy -420 kJ/mol

### GaTaSiS2O12
Space group Cc (No. 9), 204 atoms in the conventional cell
Cell: a = 14.668 Å, b = 8.509 Å, c = 22.044 Å, β = 90.34 °
Ta ×4 at 0.9930 0.9985 0.6451
Ta ×4 at 0.3378 0.9931 0.9715
Ta ×4 at 0.6701 0.9934 0.3086
Ga ×4 at 0.4937 0.4683 0.3604
Ga ×4 at 0.3258 0.0039 0.6845
Ga ×4 at 0.6635 0.0030 0.0255
Si ×4 at 0.3621 0.3258 0.2551
Si ×4 at 0.3209 0.2816 0.5858
Si ×4 at 0.5328 0.8494 0.9224
S ×4 at 0.4967 0.7632 0.2511
S ×4 at 0.6450 0.3538 0.2495
S ×4 at 0.4756 0.8561 0.5797
S ×4 at 0.1884 0.8490 0.5853
S ×4 at 0.6616 0.2926 0.9162
S ×4 at 0.8134 0.8649 0.9141
O ×4 at 0.4739 0.6644 0.3017
O ×4 at 0.0969 0.9091 0.3021
O ×4 at 0.4115 0.3558 0.3178
O ×4 at 0.5419 0.3297 0.7018
O ×4 at 0.9100 0.0598 0.7018
O ×4 at 0.5909 0.6357 0.6934
O ×4 at 0.2905 0.1695 0.6387
O ×4 at 0.4324 0.9548 0.6239
O ×4 at 0.2462 0.8555 0.6392
O ×4 at 0.3408 0.8278 0.0245
O ×4 at 0.2377 0.0978 0.0309
O ×4 at 0.4294 0.1264 0.0196
O ×4 at 0.6551 0.2138 0.9736
O ×4 at 0.7583 0.9317 0.9610
O ×4 at 0.5726 0.9196 0.9827
O ×4 at 0.6964 0.8132 0.3678
O ×4 at 0.5852 0.0739 0.3639
O ×4 at 0.7717 0.1087 0.3532
O ×4 at 0.5770 0.6389 0.3966
O ×4 at 0.5328 0.3355 0.4188
O ×4 at 0.9050 0.0725 0.4153
O ×4 at 0.4224 0.3603 0.6021
O ×4 at 0.4636 0.6851 0.5938
O ×4 at 0.1084 0.9554 0.5930
O ×4 at 0.4192 0.1550 0.7278
O ×4 at 0.3667 0.8497 0.7330
O ×4 at 0.2309 0.0636 0.7458
O ×4 at 0.2329 0.9185 0.9212
O ×4 at 0.3177 0.1922 0.9208
O ×4 at 0.4263 0.9232 0.9205
O ×4 at 0.7560 0.0781 0.0696
O ×4 at 0.6560 0.8101 0.0783
O ×4 at 0.5723 0.1164 0.0773
O ×4 at 0.5695 0.8775 0.2689
O ×4 at 0.6633 0.1799 0.2554
O ×4 at 0.7581 0.8974 0.2595
Volume 229.3 Å³ per formula unit, formation energy -3553 kJ/mol

### SrIrO3
Space group Pm-3m (No. 221), 5 atoms in the conventional cell
Cell: a = 3.942 Å
Sr ×1 at 0.5000 0.5000 0.5000
Ir ×1 at 0.0000 0.0000 0.0000
O ×3 at 0.0000 0.0000 0.5000
Volume 61.3 Å³ per formula unit, formation energy -823 kJ/mol

### C
Space group P-1 (No. 2), 12 atoms in the conventional cell
Cell: a = 2.456 Å, b = 2.456 Å, c = 20.193 Å, α = 89.96 °, β = 89.76 °, γ = 60.00 °
C ×2 at 0.1788 0.1649 0.5863
C ×2 at 0.1779 0.1610 0.0858
C ×2 at 0.1545 0.1685 0.4136
C ×2 at 0.1629 0.1651 0.9142
C ×2 at 0.5009 0.4998 0.2502
C ×2 at 0.1675 0.1665 0.2502
Volume 8.8 Å³ per formula unit, formation energy 0 kJ/mol

Relaxed crystal structures (±0.05 eV/atom)

MgB12C2
Space group Imma (No. 74), 60 atoms in the conventional cell
Cell: a = 5.590 Å, b = 9.784 Å, c = 7.897 Å
Mg ×4; neighbours 2 C at 2.28 Å, 14 B at 2.58–2.81 Å, 2 Mg at 3.30 Å
B ×16; neighbours 1 C at 1.65 Å, 5 B at 1.76–1.86 Å, 1 Mg at 2.58 Å
B ×8; neighbours 1 C at 1.64 Å, 5 B at 1.75–1.80 Å
B ×16; neighbours 6 B at 1.72–1.81 Å, 2 Mg at 2.58–2.63 Å
B ×8; neighbours 6 B at 1.62–1.76 Å, 1 Mg at 2.81 Å
C ×8; neighbours 3 B at 1.64 Å, 1 C at 1.71 Å, 1 Mg at 2.28 Å
Volume 108.0 Å³ per formula unit, formation energy -0.198 eV/atom

---

LiFeB2O5
Space group P2_1/c (No. 14), 36 atoms in the conventional cell
Cell: a = 4.260 Å, b = 11.730 Å, c = 6.172 Å, β = 90.23 °
Li ×4; neighbours 4 O at 1.91–2.47 Å
Fe ×4; neighbours 6 O at 1.82–2.38 Å
B ×4; neighbours 4 O at 1.44–1.51 Å
B ×4; neighbours 4 O at 1.43–1.51 Å
O ×4; neighbours 2 B at 1.43–1.45 Å, 1 Li at 2.02 Å
O ×4; neighbours 1 B at 1.51 Å, 3 Fe at 1.97–2.38 Å
O ×4; neighbours 2 B at 1.50 Å, 1 Fe at 2.00 Å, 1 Li at 2.27 Å
O ×4; neighbours 1 B at 1.44 Å, 1 Fe at 1.82 Å, 2 Li at 1.91–2.47 Å
O ×4; neighbours 2 B at 1.47 Å, 1 Fe at 1.96 Å
Volume 77.1 Å³ per formula unit, formation energy -2.352 eV/atom